# Crystal structures (calculated, ±1.2 kcal/mol per atom)

### KH5C2PN3S2O3
Space group P-1 (No. 2), 34 atoms in the conventional cell
Cell: a = 6.612 Å, b = 6.823 Å, c = 10.309 Å, α = 90.35 °, β = 103.65 °, γ = 97.95 °
K ×2 at 0.6601 0.6343 0.2859; neighbours 3 O at 2.69–2.72 Å, 4 S at 3.25–3.65 Å
P ×2 at 0.0868 0.1851 0.2585; neighbours 2 N at 1.70 Å, 2 S at 1.95–1.98 Å
H ×2 at 0.1444 0.8557 0.2641; neighbours 1 N at 1.03 Å
H ×2 at 0.9649 0.4058 0.0915; neighbours 1 N at 1.03 Å
H ×2 at 0.4223 0.1408 0.9916; neighbours 1 N at 1.02 Å
H ×2 at 0.1557 0.5803 0.4014; neighbours 1 O at 0.97 Å
H ×2 at 0.1078 0.7548 0.4800; neighbours 1 O at 0.97 Å
C ×2 at 0.2917 0.9747 0.1246; neighbours 1 O at 1.23 Å, 2 N at 1.36–1.38 Å
C ×2 at 0.1935 0.2888 0.0292; neighbours 1 O at 1.23 Å, 2 N at 1.35–1.38 Å
S ×2 at 0.3293 0.3197 0.3954; neighbours 1 P at 1.98 Å, 2 K at 3.25–3.28 Å
S ×2 at 0.8107 0.1385 0.2996; neighbours 1 P at 1.95 Å, 2 K at 3.44–3.65 Å
N ×2 at 0.1535 0.9740 0.2033; neighbours 1 H at 1.03 Å, 1 C at 1.36 Å, 1 P at 1.70 Å
N ×2 at 0.0633 0.2999 0.1114; neighbours 1 H at 1.03 Å, 1 C at 1.35 Å, 1 P at 1.70 Å
N ×2 at 0.3175 0.1401 0.0507; neighbours 1 H at 1.02 Å, 2 C at 1.38 Å
O ×2 at 0.3881 0.8353 0.1156; neighbours 1 C at 1.23 Å, 1 K at 2.72 Å
O ×2 at 0.0793 0.6936 0.3908; neighbours 2 H at 0.97 Å, 1 K at 2.70 Å
O ×2 at 0.7964 0.5978 0.0624; neighbours 1 C at 1.23 Å, 1 K at 2.69 Å
Volume 223.6 Å³ per formula unit, formation energy -305 kcal/mol

### MgMn6Nb4O18
Space group P3 (No. 143), 29 atoms in the conventional cell
Cell: a = 5.205 Å, c = 14.335 Å
Mg ×1 at 0.0000 0.0000 0.3090; neighbours 6 O at 2.00–2.20 Å
Mn ×1 at 0.3333 0.6667 0.6807; neighbours 6 O at 1.85–2.05 Å
Mn ×1 at 0.3333 0.6667 0.9826; neighbours 6 O at 2.06–2.24 Å
Mn ×1 at 0.3333 0.6667 0.4724; neighbours 6 O at 2.09–2.27 Å
Mn ×1 at 0.0000 0.0000 0.5189; neighbours 6 O at 2.14–2.21 Å
Mn ×1 at 0.0000 0.0000 0.0051; neighbours 6 O at 2.13–2.19 Å
Mn ×1 at 0.3333 0.6667 0.1953; neighbours 6 O at 2.08–2.27 Å
Nb ×1 at 0.6667 0.3333 0.8594; neighbours 6 O at 1.84–2.26 Å
Nb ×1 at 0.6667 0.3333 0.1420; neighbours 6 O at 1.87–2.17 Å
Nb ×1 at 0.6667 0.3333 0.6467; neighbours 6 O at 1.96–2.03 Å
Nb ×1 at 0.6667 0.3333 0.3534; neighbours 6 O at 1.91–2.08 Å
O ×3 at 0.0048 0.6475 0.0877; neighbours 1 Nb at 1.87 Å, 3 Mn at 2.19–2.27 Å
O ×3 at 0.3459 0.0278 0.9183; neighbours 1 Nb at 1.84 Å, 2 Mn at 2.06–2.13 Å
O ×3 at 0.6784 0.6243 0.2523; neighbours 1 Mg at 2.00 Å, 2 Nb at 2.08–2.17 Å, 1 Mn at 2.08 Å
O ×3 at 0.3507 0.9745 0.5876; neighbours 1 Nb at 1.96 Å, 3 Mn at 2.05–2.27 Å
O ×3 at 0.4203 0.4053 0.7413; neighbours 1 Mn at 1.85 Å, 2 Nb at 2.03–2.26 Å
O ×3 at 0.7053 0.0277 0.4138; neighbours 1 Nb at 1.91 Å, 2 Mn at 2.09–2.21 Å, 1 Mg at 2.20 Å
Volume 336.3 Å³ per formula unit, formation energy -1677 kcal/mol

### Mg3Si4
Space group P1 (No. 1), 14 atoms in the conventional cell
Cell: a = 5.712 Å, b = 6.079 Å, c = 8.252 Å, α = 68.48 °, β = 79.44 °, γ = 84.48 °
Mg ×1 at 0.0807 0.5373 0.3046; neighbours 7 Si at 2.64–3.10 Å, 5 Mg at 3.08–3.37 Å
Mg ×1 at 0.4571 0.7639 0.7110; neighbours 6 Si at 2.64–3.13 Å, 4 Mg at 3.17–3.35 Å
Mg ×1 at 0.2045 0.3398 0.6809; neighbours 6 Si at 2.74–3.11 Å, 4 Mg at 3.08–3.40 Å
Mg ×1 at 0.6620 0.2662 0.9417; neighbours 7 Si at 2.70–3.10 Å, 4 Mg at 3.17–3.49 Å
Mg ×1 at 0.5798 0.2709 0.3700; neighbours 5 Si at 2.65–2.83 Å, 7 Mg at 3.05–3.49 Å
Mg ×1 at 0.5669 0.8161 0.2958; neighbours 6 Si at 2.78–3.10 Å, 6 Mg at 3.05–3.37 Å
Si ×1 at 0.8202 0.0315 0.6612; neighbours 3 Si at 2.37–2.44 Å, 4 Mg at 2.64–3.10 Å
Si ×1 at 0.2590 0.9888 0.9963; neighbours 3 Si at 2.41–2.60 Å, 5 Mg at 2.74–3.13 Å
Si ×1 at 0.4705 0.6084 0.0664; neighbours 3 Si at 2.42–2.60 Å, 5 Mg at 2.64–2.78 Å
Si ×1 at 0.1117 0.4719 0.9796; neighbours 3 Si at 2.40–2.59 Å, 4 Mg at 2.81–3.08 Å
Si ×1 at 0.8726 0.8242 0.9640; neighbours 4 Si at 2.40–2.60 Å, 3 Mg at 2.79–3.10 Å
Si ×1 at 0.9958 0.0969 0.2209; neighbours 3 Si at 2.39–2.47 Å, 4 Mg at 2.77–3.10 Å
Si ×1 at 0.7415 0.4568 0.5829; neighbours 1 Si at 2.44 Å, 7 Mg at 2.65–3.11 Å
Si ×1 at 0.1843 0.0273 0.4715; neighbours 2 Si at 2.37–2.39 Å, 5 Mg at 2.65–3.02 Å
Volume 131.0 Å³ per formula unit, formation energy 18 kcal/mol

### MgVSbO4
Space group P1 (No. 1), 7 atoms in the conventional cell
Cell: a = 3.422 Å, b = 5.550 Å, c = 5.575 Å, α = 73.33 °, β = 74.51 °, γ = 74.60 °
Mg ×1 at 0.0965 0.2885 0.2831; neighbours 4 O at 1.93–2.00 Å
V ×1 at 0.8984 0.9555 0.9574; neighbours 5 O at 1.85–2.05 Å
Sb ×1 at 0.5077 0.5984 0.6073; neighbours 3 O at 1.96–2.11 Å
O ×1 at 0.6857 0.1819 0.1690; neighbours 1 V at 1.85 Å, 2 Mg at 1.93–1.97 Å
O ×1 at 0.5132 0.8359 0.8406; neighbours 2 V at 1.94–2.02 Å, 1 Sb at 2.11 Å
O ×1 at 0.9035 0.2699 0.6563; neighbours 1 Sb at 1.96 Å, 1 Mg at 1.99 Å, 1 V at 2.05 Å
O ×1 at 0.8951 0.6617 0.2780; neighbours 1 Sb at 1.96 Å, 1 Mg at 2.00 Å, 1 V at 2.04 Å
Volume 95.7 Å³ per formula unit, formation energy -325 kcal/mol

### Na3CuBAsO7
Space group P2_1/m (No. 11), 26 atoms in the conventional cell
Cell: a = 5.205 Å, b = 6.518 Å, c = 9.028 Å, β = 91.75 °
Na ×2 at 0.2642 0.7500 0.4198; neighbours 6 O at 2.35–2.82 Å
Na ×4 at 0.7459 0.9961 0.2461; neighbours 7 O at 2.25–2.89 Å
Cu ×2 at 0.2790 0.2500 0.1674; neighbours 6 O at 1.98–2.04 Å
B ×2 at 0.2254 0.2500 0.4363; neighbours 3 O at 1.33–1.39 Å
As ×2 at 0.2088 0.7500 0.0760; neighbours 4 O at 1.66–1.69 Å
O ×2 at 0.8059 0.7500 0.4179; neighbours 1 B at 1.33 Å, 4 Na at 2.25–2.82 Å
O ×2 at 0.4607 0.2500 0.3684; neighbours 1 B at 1.39 Å, 1 Cu at 2.02 Å, 3 Na at 2.35–2.50 Å
O ×2 at 0.0256 0.2500 0.3310; neighbours 1 B at 1.39 Å, 1 Cu at 2.01 Å, 3 Na at 2.32–2.75 Å
O ×4 at 0.2867 0.9483 0.1895; neighbours 1 As at 1.69 Å, 1 Cu at 1.98 Å, 3 Na at 2.45–2.89 Å
O ×2 at 0.8882 0.7500 0.0394; neighbours 1 As at 1.69 Å, 1 Cu at 2.04 Å, 2 Na at 2.59 Å
O ×2 at 0.6378 0.2500 0.0824; neighbours 1 As at 1.66 Å, 1 Cu at 2.04 Å, 2 Na at 2.28 Å
Volume 153.1 Å³ per formula unit, formation energy -537 kcal/mol

### Ba2MgErSbO6
Space group P1 (No. 1), 11 atoms in the conventional cell
Cell: a = 6.204 Å, b = 6.217 Å, c = 6.445 Å, α = 70.72 °, β = 67.37 °, γ = 60.72 °
Ba ×1 at 0.3320 0.3098 0.0189; neighbours 6 O at 2.47–3.34 Å
Ba ×1 at 0.7625 0.6864 0.7575; neighbours 7 O at 2.56–3.63 Å
Er ×1 at 0.9703 0.9871 0.0824; neighbours 6 O at 2.17–2.47 Å
Mg ×1 at 0.1237 0.0291 0.6237; neighbours 4 O at 1.96–2.05 Å
Sb ×1 at 0.5379 0.5630 0.4084; neighbours 3 O at 1.94–2.05 Å
O ×1 at 0.2327 0.8891 0.3355; neighbours 1 Mg at 2.05 Å, 1 Sb at 2.05 Å, 1 Er at 2.47 Å, 2 Ba at 2.91–3.57 Å
O ×1 at 0.6740 0.3786 0.1626; neighbours 1 Sb at 1.94 Å, 1 Er at 2.30 Å, 2 Ba at 2.72–2.86 Å
O ×1 at 0.2870 0.7442 0.8509; neighbours 1 Mg at 2.00 Å, 1 Er at 2.17 Å, 2 Ba at 2.47–2.63 Å
O ×1 at 0.1376 0.2510 0.7702; neighbours 1 Mg at 1.96 Å, 1 Er at 2.39 Å, 2 Ba at 2.54–2.57 Å
O ×1 at 0.7830 0.0584 0.8239; neighbours 1 Mg at 1.96 Å, 1 Er at 2.20 Å, 2 Ba at 2.48–2.56 Å
O ×1 at 0.7844 0.7178 0.3014; neighbours 1 Sb at 1.98 Å, 1 Er at 2.28 Å, 3 Ba at 2.83–3.63 Å
Volume 197.0 Å³ per formula unit, formation energy -688 kcal/mol

---

# Polymorphs of K2C7N4O (±7 meV/atom)

A) P2_1/c, 221.3 Å³ per formula unit, relative energy 0 meV/atom; a = 8.084 Å, b = 15.975 Å, c = 7.241 Å, β = 108.8 °
   K: 1 to 2 O at 2.75–2.86 Å, 5 to 6 N at 2.75–2.96 Å
   C: 0 to 1 O at 1.27 Å, 1 to 3 C at 1.40–1.44 Å, 0 to 1 N at 1.16 Å
   N: 1 C at 1.16 Å, 2 to 3 K at 2.75–2.96 Å
   O: 1 C at 1.27 Å, 3 K at 2.75–2.86 Å

B) P-1, 222.7 Å³ per formula unit, relative energy 0 meV/atom; a = 3.955 Å, b = 8.009 Å, c = 14.325 Å, α = 100.2 °, β = 93.9 °, γ = 90.4 °
   K: 5 to 6 N at 2.75–2.96 Å, 1 to 2 O at 2.77–2.89 Å
   C: 0 to 1 N at 1.16 Å, 1 to 3 C at 1.40–1.44 Å, 0 to 1 O at 1.27 Å
   N: 1 C at 1.16 Å, 2 to 3 K at 2.75–2.96 Å
   O: 1 C at 1.27 Å, 3 K at 2.77–2.89 Å

---

# Polymorphs of K3CoC6N6 (±2 kcal/mol)

A) P2_1/c, 280.9 Å³ per formula unit, relative energy 0.0 kcal/mol; a = 6.917 Å, b = 10.287 Å, c = 8.277 Å, β = 107.5 °
   K: 6 to 7 N at 2.74–3.52 Å
   Co: 6 C at 1.88 Å
   C: 1 N at 1.17 Å, 1 Co at 1.88 Å
   N: 1 C at 1.17 Å, 3 to 4 K at 2.74–3.52 Å
B) Pbcn, 281.7 Å³ per formula unit, relative energy 0.0 kcal/mol; a = 10.301 Å, b = 8.284 Å, c = 13.204 Å
   K: 6 to 7 N at 2.75–3.53 Å
   Co: 6 C at 1.88 Å
   C: 1 N at 1.17 Å, 1 Co at 1.88 Å
   N: 1 C at 1.17 Å, 3 to 4 K at 2.75–3.53 Å

---

# Polymorphs of K2VCPO7 (±1.9 kcal/mol)

1) P2_1/m, 176.1 Å³ per formula unit, relative energy 0.2 kcal/mol; a = 5.491 Å, b = 6.705 Å, c = 9.569 Å, β = 90.7 °
   K: 7 O at 2.51–3.13 Å
   V: 6 O at 1.95–2.10 Å
   P: 4 O at 1.53–1.56 Å
   C: 3 O at 1.23–1.31 Å
   O: 0 to 1 C at 1.23–1.31 Å, 2 K at 2.51–3.13 Å, 0 to 1 V at 1.95–2.10 Å, 0 to 1 P at 1.53–1.56 Å
2) P2_1/c, 174.9 Å³ per formula unit, relative energy 0.0 kcal/mol; a = 9.556 Å, b = 6.646 Å, c = 11.018 Å, β = 91.1 °
   K: 6 to 8 O at 2.52–3.42 Å
   V: 6 O at 1.95–2.10 Å
   P: 4 O at 1.53–1.55 Å
   C: 3 O at 1.23–1.31 Å
   O: 0 to 1 C at 1.23–1.31 Å, 1 to 3 K at 2.52–3.42 Å, 0 to 1 V at 1.95–2.10 Å, 0 to 1 P at 1.53–1.55 Å

---

# Polymorphs of KCN3O6 (±1.7 kcal/mol)

1) P2_1/c, 133.4 Å³ per formula unit, relative energy 0.2 kcal/mol
   K: 11 O at 2.78–3.14 Å
   C: 3 N at 1.39–1.42 Å
   N: 2 O at 1.23–1.24 Å, 1 C at 1.39–1.42 Å
   O: 1 N at 1.23–1.24 Å, 1 to 2 K at 2.78–3.14 Å
2) Cc, 150.0 Å³ per formula unit, relative energy 6.1 kcal/mol
   K: 9 O at 2.67–3.10 Å
   C: 3 N at 1.37–1.47 Å
   N: 2 O at 1.22–1.24 Å, 1 C at 1.37–1.47 Å
   O: 1 N at 1.22–1.24 Å, 1 to 2 K at 2.67–3.10 Å
3) I-42d, 137.6 Å³ per formula unit, relative energy 0.0 kcal/mol
   K: 12 O at 2.70–3.47 Å
   C: 3 N at 1.38–1.41 Å
   N: 2 O at 1.23 Å, 1 C at 1.38–1.41 Å
   O: 1 N at 1.23 Å, 1 to 3 K at 2.70–3.47 Å

---

# Polymorphs of KCNS (±0.6 kcal/mol)

A) Pbcm, 81.3 Å³ per formula unit, energy above the lowest 0.0 kcal/mol; a = 6.623 Å, b = 6.606 Å, c = 7.432 Å
   K (0.297, 0.750, 0.500): 4 N at 2.94–2.99 Å, 4 S at 3.27–3.36 Å
   C (0.730, 0.711, 0.750): 1 N at 1.18 Å, 1 S at 1.64 Å
   S (0.899, 0.892, 0.750): 1 C at 1.64 Å, 4 K at 3.27–3.36 Å
   N (0.392, 0.081, 0.750): 1 C at 1.18 Å, 4 K at 2.94–2.99 Å
B) Pbcm, 114.2 Å³ per formula unit, energy above the lowest 7.3 kcal/mol; a = 6.578 Å, b = 11.265 Å, c = 6.162 Å
   K (0.770, 0.402, 0.750): 3 N at 2.69–3.59 Å, 4 S at 3.19–3.30 Å
   C (0.244, 0.529, 0.750): 1 N at 1.17 Å, 1 S at 1.66 Å
   S (0.940, 0.130, 0.750): 1 C at 1.66 Å, 4 K at 3.19–3.30 Å
   N (0.373, 0.457, 0.750): 1 C at 1.17 Å, 3 K at 2.69–3.59 Å
C) Ima2, 84.7 Å³ per formula unit, energy above the lowest 1.6 kcal/mol; a = 7.668 Å, b = 6.766 Å, c = 6.534 Å
   K (0.000, 0.500, 0.228): 4 N at 2.94–3.34 Å, 4 S at 3.21–3.23 Å
   C (0.750, 0.975, 0.282): 1 N at 1.18 Å, 1 S at 1.65 Å
   S (0.250, 0.639, 0.595): 1 C at 1.65 Å, 4 K at 3.21–3.23 Å
   N (0.750, 0.861, 0.418): 1 C at 1.18 Å, 4 K at 2.94–3.34 Å
D) P2_1/c, 90.4 Å³ per formula unit, energy above the lowest 1.0 kcal/mol; a = 6.890 Å, b = 7.427 Å, c = 7.601 Å, β = 111.5 °
   K (0.285, 0.577, 0.760): 3 N at 2.79–2.91 Å, 4 S at 3.24–4.03 Å
   C (0.743, 0.974, 0.265): 1 N at 1.18 Å, 1 S at 1.65 Å
   S (0.791, 0.835, 0.117): 1 C at 1.65 Å, 4 K at 3.24–4.03 Å
   N (0.296, 0.571, 0.130): 1 C at 1.18 Å, 3 K at 2.79–2.91 Å